Polymorphs of Li2Mn3CrO8 (computed, ±2 kcal/mol)

A) C2/m, 137.1 Å³ per formula unit, relative energy 0.0 kcal/mol; a = 10.073 Å, b = 5.684 Å, c = 5.767 Å, β = 123.9 °
   Li: 4 O at 1.93–2.02 Å
   Mn: 6 O at 1.90–2.16 Å
   Cr: 6 O at 1.97–1.99 Å
   O: 2 to 3 Mn at 1.90–2.16 Å, 1 Li at 1.93–2.02 Å, 0 to 1 Cr at 1.97–1.99 Å

B) P4_32_12, 136.7 Å³ per formula unit, relative energy 1.3 kcal/mol; a = 8.115 Å, c = 8.301 Å
   Li: 4 O at 1.92–1.98 Å
   Mn: 6 O at 1.86–2.11 Å
   Cr: 6 O at 1.95–2.00 Å
   O: 2 to 3 Mn at 1.86–2.11 Å, 1 Li at 1.92–1.98 Å, 0 to 1 Cr at 1.95–2.00 Å

C) C2/m, 138.4 Å³ per formula unit, relative energy 18.9 kcal/mol; a = 10.144 Å, b = 5.701 Å, c = 5.847 Å, β = 125.1 °
   Li: 6 O at 2.01–2.17 Å
   Mn: 6 O at 1.89–2.17 Å
   Cr: 6 O at 1.99–2.01 Å
   O: 2 to 3 Mn at 1.89–2.17 Å, 0 to 1 Cr at 1.99–2.01 Å, 1 to 2 Li at 2.01–2.17 Å

D) P6_3mc, 130.6 Å³ per formula unit, relative energy 13.6 kcal/mol; a = 5.690 Å, c = 9.312 Å
   Li: 4 O at 1.74–1.97 Å
   Mn: 6 O at 1.90–1.94 Å, 2 Mn at 2.80 Å
   Cr: 6 O at 2.00 Å
   O: 1 Li at 1.74–1.97 Å, 2 to 3 Mn at 1.90–1.94 Å, 0 to 1 Cr at 2.00 Å

E) P-1, 138.7 Å³ per formula unit, relative energy 28.1 kcal/mol; a = 5.666 Å, b = 5.797 Å, c = 5.804 Å, α = 119.1 °, β = 118.9 °, γ = 90.1 °
   Li: 6 O at 2.06–2.30 Å
   Mn: 6 O at 1.89–2.18 Å
   Cr: 6 O at 1.95–1.99 Å
   O: 2 to 3 Mn at 1.89–2.18 Å, 1 to 2 Li at 2.06–2.30 Å, 0 to 1 Cr at 1.95–1.99 Å


Polymorphs of Li2Mn3F8 (±8 kJ/mol)

1) I4_1/a, 148.0 Å³ per formula unit, relative energy 47.0 kJ/mol
   Li: 5 F at 1.93–2.05 Å
   Mn: 4 to 8 F at 1.98–2.50 Å
   F: 1 to 2 Li at 1.93–2.05 Å, 2 to 3 Mn at 1.98–2.50 Å
2) Pmn2_1, 179.5 Å³ per formula unit, relative energy 124.0 kJ/mol
   Li: 5 F at 1.92–2.11 Å
   Mn: 6 F at 2.05–2.16 Å
   F: 2 to 3 Mn at 2.05–2.16 Å, 0 to 2 Li at 1.92–2.11 Å
3) P2_1/c, 162.0 Å³ per formula unit, relative energy 48.8 kJ/mol
   Li: 4 to 5 F at 1.81–2.04 Å
   Mn: 5 to 6 F at 2.00–2.20 Å
   F: 1 to 2 Li at 1.81–2.04 Å, 2 to 3 Mn at 2.00–2.20 Å
4) P6_3mc, 155.1 Å³ per formula unit, relative energy 61.5 kJ/mol
   Li: 4 to 6 F at 1.92–2.24 Å
   Mn: 6 F at 2.08–2.15 Å
   F: 0 to 2 Li at 1.92–2.24 Å, 2 to 3 Mn at 2.08–2.15 Å
5) Pnnm, 157.4 Å³ per formula unit, relative energy 63.6 kJ/mol
   Li: 4 F at 1.89–1.96 Å
   Mn: 6 F at 2.07–2.18 Å
   F: 1 Li at 1.89–1.96 Å, 2 to 3 Mn at 2.07–2.18 Å
6) P-1, 149.9 Å³ per formula unit, relative energy 0.0 kJ/mol
   Li: 4 F at 1.85–2.07 Å
   Mn: 6 F at 2.03–2.20 Å
   F: 0 to 2 Li at 1.85–2.07 Å, 2 to 3 Mn at 2.03–2.20 Å
7) P2_1/c, 165.2 Å³ per formula unit, relative energy 59.1 kJ/mol
   Li: 4 F at 1.85–1.93 Å
   Mn: 5 to 6 F at 2.05–2.20 Å
   F: 1 Li at 1.85–1.93 Å, 2 Mn at 2.05–2.20 Å
8) P2_1/c, 193.8 Å³ per formula unit, relative energy 88.2 kJ/mol
   Li: 4 F at 1.81–1.94 Å
   Mn: 5 to 6 F at 2.03–2.14 Å
   F: 1 Li at 1.81–1.94 Å, 2 Mn at 2.03–2.14 Å


Polymorphs of Li2Mn3O6 (±7 kJ/mol)

a) C2/m, 106.4 Å³ per formula unit, energy above the lowest 4.9 kJ/mol; a = 5.269 Å, b = 8.433 Å, c = 5.167 Å, β = 112.1 °
   Li: 6 O at 2.10–2.16 Å
   Mn: 6 O at 1.89–2.24 Å, 2 Mn at 2.80 Å
   O: 3 Mn at 1.89–2.24 Å, 2 Li at 2.10–2.16 Å
b) P1, 109.1 Å³ per formula unit, energy above the lowest 29.3 kJ/mol; a = 4.961 Å, b = 4.968 Å, c = 9.901 Å, α = 93.9 °, β = 92.0 °, γ = 116.0 °
   Li: 5 O at 1.97–2.34 Å
   Mn: 6 O at 1.87–2.34 Å, 1 to 2 Mn at 2.80–2.81 Å
   O: 3 Mn at 1.87–2.34 Å, 1 to 2 Li at 1.97–2.34 Å
c) C2/m, 99.9 Å³ per formula unit, energy above the lowest 0.0 kJ/mol; a = 14.263 Å, b = 2.811 Å, c = 5.068 Å, β = 100.5 °
   Li: 6 O at 1.95–2.20 Å
   Mn: 6 O at 1.89–2.45 Å, 2 Mn at 2.81 Å
   O: 3 Mn at 1.89–2.45 Å, 1 to 3 Li at 1.95–2.20 Å
d) Cc, 109.3 Å³ per formula unit, energy above the lowest 27.2 kJ/mol; a = 8.465 Å, b = 5.236 Å, c = 10.092 Å, β = 102.3 °
   Li: 5 O at 2.00–2.36 Å
   Mn: 6 O at 1.88–2.32 Å, 0 to 1 Mn at 2.81 Å
   O: 3 Mn at 1.88–2.32 Å, 1 to 2 Li at 2.00–2.36 Å
e) P1, 106.0 Å³ per formula unit, energy above the lowest 31.8 kJ/mol; a = 6.431 Å, b = 6.463 Å, c = 15.613 Å, α = 83.2 °, β = 84.6 °, γ = 82.1 °
   Li: 5 to 6 O at 2.03–2.36 Å
   Mn: 6 O at 1.86–2.33 Å, 0 to 1 Mn at 2.77–2.80 Å
   O: 3 Mn at 1.86–2.33 Å, 1 to 3 Li at 2.03–2.36 Å
f) P1, 102.2 Å³ per formula unit, energy above the lowest 62.5 kJ/mol; a = 5.631 Å, b = 7.112 Å, c = 10.269 Å, α = 95.3 °, β = 92.8 °, γ = 92.0 °
   Li: 5 to 6 O at 1.93–2.44 Å
   Mn: 6 O at 1.83–2.50 Å
   O: 2 to 4 Mn at 1.83–2.50 Å, 0 to 3 Li at 1.93–2.44 Å


Polymorphs of Li2Mn3SnO8 (±7 meV/atom)

A) Cm, 145.4 Å³ per formula unit, energy above the lowest 81 meV/atom; a = 9.954 Å, b = 5.979 Å, c = 5.972 Å, β = 125.1 °
   Li: 4 to 6 O at 1.91–2.10 Å
   Mn: 6 O at 1.81–2.21 Å
   Sn: 4 O at 1.95 Å
   O: 2 to 3 Mn at 1.81–2.21 Å, 0 to 2 Li at 1.91–2.10 Å, 0 to 1 Sn at 1.95 Å

B) P2_12_12_1, 148.2 Å³ per formula unit, energy above the lowest 27 meV/atom; a = 8.206 Å, b = 8.245 Å, c = 8.762 Å
   Li: 4 O at 1.94–2.08 Å
   Mn: 6 O at 1.88–2.22 Å
   Sn: 6 O at 2.03–2.10 Å
   O: 2 to 3 Mn at 1.88–2.22 Å, 1 Li at 1.94–2.08 Å, 0 to 1 Sn at 2.03–2.10 Å

C) Cmc2_1, 142.4 Å³ per formula unit, energy above the lowest 0 meV/atom; a = 5.712 Å, b = 10.401 Å, c = 9.588 Å
   Li: 4 O at 1.80–2.08 Å
   Mn: 6 O at 1.88–2.19 Å, 0 to 1 Mn at 2.82 Å
   Sn: 6 O at 2.02–2.16 Å
   O: 1 Li at 1.80–2.08 Å, 2 to 3 Mn at 1.88–2.19 Å, 0 to 1 Sn at 2.02–2.16 Å

D) P-1, 148.9 Å³ per formula unit, energy above the lowest 32 meV/atom; a = 5.931 Å, b = 6.102 Å, c = 8.240 Å, α = 92.1 °, β = 90.7 °, γ = 92.1 °
   Li: 4 O at 1.89–2.21 Å
   Mn: 6 O at 1.89–2.20 Å
   Sn: 6 O at 2.03–2.09 Å
   O: 2 to 3 Mn at 1.89–2.20 Å, 1 Li at 1.89–2.21 Å, 0 to 1 Sn at 2.03–2.09 Å

E) C2/m, 149.0 Å³ per formula unit, energy above the lowest 29 meV/atom; a = 10.404 Å, b = 5.741 Å, c = 5.904 Å, β = 122.3 °
   Li: 4 O at 1.93–2.20 Å
   Mn: 6 O at 1.91–2.20 Å
   Sn: 6 O at 2.04–2.08 Å
   O: 2 to 3 Mn at 1.91–2.20 Å, 1 Li at 1.93–2.20 Å, 0 to 1 Sn at 2.04–2.08 Å

F) C2/c, 148.7 Å³ per formula unit, energy above the lowest 31 meV/atom; a = 10.294 Å, b = 5.856 Å, c = 10.503 Å, β = 110.0 °
   Li: 4 O at 1.96–2.08 Å
   Mn: 6 O at 1.90–2.19 Å
   Sn: 6 O at 2.03–2.08 Å
   O: 2 to 3 Mn at 1.90–2.19 Å, 1 Li at 1.96–2.08 Å, 0 to 1 Sn at 2.03–2.08 Å